## Relaxed crystal structures (computed, ±1.2 kcal/mol per atom)

### SrMg5
Space group P6/mmm (No. 191), 6 atoms in the conventional cell
Cell: a = 6.190 Å, c = 5.001 Å
Sr ×1; neighbours 18 Mg at 3.57–3.98 Å
Mg ×3; neighbours 8 Mg at 3.07–3.09 Å, 4 Sr at 3.98 Å
Mg ×2; neighbours 6 Mg at 3.07 Å, 3 Sr at 3.57 Å
Volume 165.9 Å³ per formula unit, formation energy −7 kcal/mol
Same arrangement of atoms: Mg5Eu

---

### Na5Sc2In2P5SO24
Space group P1 (No. 1), 117 atoms in the conventional cell
Cell: a = 8.889 Å, b = 8.898 Å, c = 21.979 Å, α = 90.24 °, β = 90.01 °, γ = 119.95 °
Na: neighbours 6 to 9 O at 2.31–3.05 Å
Sc: neighbours 6 O at 1.99–2.24 Å
In: neighbours 6 O at 2.05–2.27 Å
P: neighbours 4 O at 1.51–1.55 Å
S: neighbours 4 O at 1.45–1.48 Å
O: neighbours 0 to 1 S at 1.45–1.48 Å, 0 to 1 Sc at 1.99–2.24 Å, 0 to 1 P at 1.51–1.55 Å, 0 to 3 Na at 2.31–3.05 Å, 0 to 1 In at 2.05–2.27 Å
Volume 502.1 Å³ per formula unit, formation energy −2366 kcal/mol

---

### La2HgTl
Space group Fm-3m (No. 225), 16 atoms in the conventional cell
Cell: a = 7.797 Å
La ×8; neighbours 4 Tl at 3.38 Å, 4 Hg at 3.38 Å, 6 La at 3.90 Å
Tl ×4; neighbours 8 La at 3.38 Å
Hg ×4; neighbours 8 La at 3.38 Å
Volume 118.5 Å³ per formula unit, formation energy −54 kcal/mol
Same arrangement of atoms: Lu2AuZn, MgTm2Cd, LiDy2Ir, MgEr2Al

---

### FeN4S4Cl3
Space group P2_1/c (No. 14), 48 atoms in the conventional cell
Cell: a = 6.506 Å, b = 11.385 Å, c = 13.501 Å, β = 92.90 °
Fe ×4; neighbours 1 N at 2.00 Å, 3 Cl at 2.18 Å
S ×4; neighbours 2 N at 1.59–1.67 Å
S ×4; neighbours 2 N at 1.55–1.58 Å
S ×4; neighbours 2 N at 1.59–1.66 Å
S ×4; neighbours 2 N at 1.55–1.58 Å
N ×4; neighbours 2 S at 1.55–1.59 Å
N ×4; neighbours 2 S at 1.55–1.59 Å
N ×4; neighbours 2 S at 1.58 Å
N ×4; neighbours 2 S at 1.66 Å, 1 Fe at 2.00 Å
Cl ×4; neighbours 1 Fe at 2.19 Å
Cl ×4; neighbours 1 Fe at 2.19 Å
Cl ×4; neighbours 1 Fe at 2.18 Å
Volume 249.7 Å³ per formula unit, formation energy 32 kcal/mol

---

### MnCr2S4
Space group C2/m (No. 12), 14 atoms in the conventional cell
Cell: a = 13.086 Å, b = 3.475 Å, c = 5.978 Å, β = 116.47 °
Mn ×2; neighbours 6 S at 2.52–2.57 Å
Cr ×4; neighbours 6 S at 2.36–2.45 Å
S ×4; neighbours 3 Cr at 2.42–2.45 Å, 2 Mn at 2.57 Å
S ×4; neighbours 3 Cr at 2.36–2.39 Å, 1 Mn at 2.52 Å
Volume 121.7 Å³ per formula unit, formation energy −161 kcal/mol

---

### CaCuIn2
Space group Cmcm (No. 63), 16 atoms in the conventional cell
Cell: a = 4.398 Å, b = 10.641 Å, c = 7.398 Å
Ca ×4; neighbours 3 Cu at 3.02–3.18 Å, 10 In at 3.23–3.46 Å, 4 Ca at 3.97–4.40 Å
In ×8; neighbours 3 Cu at 2.69–2.76 Å, 4 In at 2.93–3.26 Å, 5 Ca at 3.23–3.46 Å
Cu ×4; neighbours 6 In at 2.69–2.76 Å, 3 Ca at 3.02–3.18 Å
Volume 86.6 Å³ per formula unit, formation energy −35 kcal/mol

---

### La3Sb5O12
Space group I-43m (No. 217), 80 atoms in the conventional cell
Cell: a = 11.102 Å
La ×12; neighbours 8 O at 2.37–2.72 Å
Sb ×8; neighbours 3 O at 2.00 Å
Sb ×12; neighbours 4 O at 1.95–2.24 Å
O ×24; neighbours 1 Sb at 1.95 Å, 2 La at 2.37 Å
O ×24; neighbours 2 Sb at 2.00–2.24 Å, 2 La at 2.72 Å
Volume 342.1 Å³ per formula unit, formation energy −1120 kcal/mol
Same arrangement of atoms: Lu3Sb5O12, In3Sb5O12, Tm3Sb5O12, Sm3Sb5O12

---

### Li4Ni3Cr2SnP6O24
Space group P1 (No. 1), 40 atoms in the conventional cell
Cell: a = 8.295 Å, b = 8.367 Å, c = 8.510 Å, α = 116.62 °, β = 93.68 °, γ = 117.52 °
Li ×1; neighbours 5 O at 1.97–2.27 Å
Li ×1; neighbours 5 O at 1.93–2.35 Å
Li ×1; neighbours 4 O at 1.92–2.10 Å
Li ×1; neighbours 4 O at 1.97–2.13 Å
Cr ×1; neighbours 5 O at 2.00–2.53 Å
Cr ×1; neighbours 5 O at 2.04–2.32 Å
Ni ×1; neighbours 6 O at 1.97–2.22 Å
Ni ×1; neighbours 5 O at 2.00–2.06 Å
Ni ×1; neighbours 5 O at 1.98–2.09 Å
Sn ×1; neighbours 6 O at 1.95–2.14 Å
P ×1; neighbours 4 O at 1.49–1.62 Å
P ×1; neighbours 4 O at 1.51–1.61 Å
P ×1; neighbours 4 O at 1.50–1.57 Å
P ×1; neighbours 4 O at 1.51–1.56 Å
P ×1; neighbours 4 O at 1.52–1.54 Å
P ×1; neighbours 4 O at 1.52–1.55 Å
O ×1; neighbours 1 P at 1.51 Å, 1 Li at 2.03 Å, 1 Ni at 2.03 Å
O ×1; neighbours 1 P at 1.52 Å, 1 Ni at 2.06 Å, 1 Li at 2.10 Å
O ×1; neighbours 1 P at 1.51 Å, 1 Ni at 1.97 Å, 1 Cr at 2.53 Å
O ×1; neighbours 1 P at 1.52 Å, 1 Li at 2.02 Å, 1 Ni at 2.06 Å
O ×1; neighbours 1 P at 1.56 Å, 1 Sn at 2.03 Å, 1 Li at 2.19 Å
O ×1; neighbours 1 P at 1.54 Å, 1 Cr at 2.04 Å, 1 Ni at 2.04 Å
O ×1; neighbours 1 P at 1.53 Å, 1 Cr at 2.02 Å, 1 Ni at 2.22 Å
O ×1; neighbours 1 P at 1.54 Å, 1 Li at 1.99 Å, 1 Cr at 2.12 Å
O ×1; neighbours 1 P at 1.49 Å, 1 Ni at 1.97 Å
O ×1; neighbours 1 P at 1.52 Å, 1 Ni at 2.00 Å, 1 Li at 2.27 Å, 1 Cr at 2.32 Å
O ×1; neighbours 1 P at 1.62 Å, 1 Li at 2.06 Å, 1 Cr at 2.08 Å, 1 Sn at 2.09 Å
O ×1; neighbours 1 P at 1.51 Å, 1 Li at 2.00 Å, 1 Ni at 2.04 Å
O ×1; neighbours 1 P at 1.53 Å, 1 Sn at 1.96 Å
O ×1; neighbours 1 P at 1.55 Å, 1 Cr at 2.00 Å, 1 Li at 2.03 Å, 1 Ni at 2.09 Å
O ×1; neighbours 1 P at 1.54 Å, 2 Li at 2.03–2.35 Å, 1 Ni at 2.07 Å
O ×1; neighbours 1 P at 1.52 Å, 1 Sn at 1.95 Å
O ×1; neighbours 1 P at 1.53 Å, 1 Li at 1.93 Å, 1 Cr at 2.08 Å
O ×1; neighbours 1 P at 1.61 Å, 1 Sn at 2.14 Å, 1 Cr at 2.20 Å
O ×1; neighbours 1 P at 1.57 Å, 1 Ni at 2.09 Å, 1 Cr at 2.11 Å, 1 Li at 2.13 Å
O ×1; neighbours 1 P at 1.50 Å, 1 Li at 1.97 Å, 1 Ni at 2.10 Å
O ×1; neighbours 1 P at 1.52 Å, 1 Li at 1.97 Å, 1 Ni at 1.99 Å
O ×1; neighbours 1 P at 1.57 Å, 1 Sn at 2.04 Å, 1 Li at 2.10 Å
O ×1; neighbours 1 P at 1.52 Å, 1 Li at 1.92 Å, 1 Ni at 1.98 Å
O ×1; neighbours 1 P at 1.53 Å, 1 Li at 1.97 Å, 1 Ni at 1.99 Å
Volume 440.1 Å³ per formula unit, formation energy −2088 kcal/mol